# Crystal structures (computed, ±0.07 eV/atom)

### UZn3
Space group P6_3/mmc (No. 194), 8 atoms in the conventional cell
Cell: a = 6.275 Å, c = 4.409 Å
U ×2 at 0.6667 0.3333 0.2500; neighbours 12 Zn at 2.97–3.14 Å, 8 U at 4.24–4.41 Å
Zn ×6 at 0.2991 0.1496 0.7500; neighbours 6 Zn at 2.74–2.82 Å, 4 U at 2.97–3.14 Å
Volume 75.2 Å³ per formula unit, formation energy -0.002 eV/atom

### LiDySn
Space group P6_3mc (No. 186), 24 atoms in the conventional cell
Cell: a = 9.247 Å, c = 7.299 Å
Li ×6 at 0.3334 0.1667 0.7867; neighbours 4 Sn at 2.68–3.24 Å, 6 Dy at 3.09–3.40 Å
Li ×2 at 0.6667 0.3333 0.1773; neighbours 4 Sn at 2.70–3.03 Å, 6 Dy at 3.15–3.39 Å
Dy ×6 at 0.0232 0.5116 0.9942; neighbours 6 Li at 3.15–3.39 Å, 6 Sn at 3.16–3.32 Å, 6 Dy at 3.67–4.63 Å
Dy ×2 at 0.0000 0.0000 0.9984; neighbours 6 Li at 3.09–3.40 Å, 6 Sn at 3.16–3.31 Å, 8 Dy at 3.65–4.63 Å
Sn ×6 at 0.3334 0.1667 0.2300; neighbours 4 Li at 2.70–3.24 Å, 6 Dy at 3.16–3.31 Å
Sn ×2 at 0.6667 0.3333 0.7620; neighbours 4 Li at 2.68–3.03 Å, 6 Dy at 3.16–3.32 Å
Volume 67.6 Å³ per formula unit, formation energy -0.755 eV/atom

### Li3Cr2FeO6
Space group C2/m (No. 12), 24 atoms in the conventional cell
Cell: a = 12.718 Å, b = 2.906 Å, c = 5.838 Å, β = 103.64 °
Li ×2 at 0.0000 0.0000 0.0000; neighbours 6 O at 2.11–2.13 Å
Li ×4 at 0.3323 0.0000 0.6668; neighbours 6 O at 2.09–2.14 Å
Cr ×4 at 0.3331 0.0000 0.1658; neighbours 6 O at 1.99 Å
Fe ×2 at 0.0000 0.0000 0.5000; neighbours 6 O at 2.01 Å
O ×4 at 0.3367 0.5000 0.4014; neighbours 2 Cr at 1.99 Å, 1 Fe at 2.02 Å, 3 Li at 2.09–2.13 Å
O ×4 at 0.1725 0.0000 0.0697; neighbours 3 Cr at 1.99 Å, 3 Li at 2.13 Å
O ×4 at 0.0056 0.5000 0.7416; neighbours 1 Cr at 1.99 Å, 2 Fe at 2.01 Å, 3 Li at 2.11–2.14 Å
Volume 104.8 Å³ per formula unit, formation energy -2.260 eV/atom

### SmEuZn2
Space group Fm-3m (No. 225), 16 atoms in the conventional cell
Cell: a = 7.362 Å
Sm ×4 at 0.0000 0.0000 0.5000; neighbours 8 Zn at 3.19 Å, 6 Eu at 3.68 Å
Eu ×4 at 0.0000 0.0000 0.0000; neighbours 8 Zn at 3.19 Å, 6 Sm at 3.68 Å
Zn ×8 at 0.7500 0.7500 0.7500; neighbours 4 Sm at 3.19 Å, 4 Eu at 3.19 Å
Volume 99.7 Å³ per formula unit, formation energy -0.259 eV/atom

### FeRu2Sn
Space group Fm-3m (No. 225), 16 atoms in the conventional cell
Cell: a = 6.166 Å
Fe ×4 at 0.0000 0.5000 0.0000; neighbours 8 Ru at 2.67 Å, 6 Sn at 3.08 Å
Sn ×4 at 0.0000 0.0000 0.0000; neighbours 8 Ru at 2.67 Å, 6 Fe at 3.08 Å
Ru ×8 at 0.2500 0.2500 0.7500; neighbours 4 Sn at 2.67 Å, 4 Fe at 2.67 Å, 6 Ru at 3.08 Å
Volume 58.6 Å³ per formula unit, formation energy -0.092 eV/atom

### Rb2AgAuBr6
Space group I4/mmm (No. 139), 20 atoms in the conventional cell
Cell: a = 7.521 Å, c = 11.338 Å
Rb ×4 at 0.0000 0.5000 0.2500; neighbours 12 Br at 3.78–3.89 Å
Ag ×2 at 0.5000 0.5000 0.0000; neighbours 6 Br at 2.50–2.88 Å
Au ×2 at 0.5000 0.5000 0.5000; neighbours 6 Br at 2.44–3.17 Å
Br ×4 at 0.0000 0.0000 0.2797; neighbours 1 Ag at 2.50 Å, 1 Au at 3.17 Å, 4 Rb at 3.78 Å
Br ×8 at 0.7294 0.7294 0.5000; neighbours 1 Au at 2.44 Å, 1 Ag at 2.88 Å, 4 Rb at 3.89 Å
Volume 320.6 Å³ per formula unit, formation energy -0.967 eV/atom